Crystal structures (computed, ±0.05 eV/atom)

### DyMoC2
Space group Pnma (No. 62), 16 atoms in the conventional cell
Cell: a = 5.663 Å, b = 3.349 Å, c = 10.760 Å
Dy ×4 at 0.5865 0.2500 0.8625; neighbours 7 C at 2.43–2.56 Å, 7 Mo at 3.20–3.35 Å, 6 Dy at 3.35–3.73 Å
Mo ×4 at 0.9030 0.2500 0.1092; neighbours 5 C at 2.02–2.26 Å, 4 Mo at 3.09–3.35 Å, 7 Dy at 3.20–3.35 Å
C ×4 at 0.6601 0.2500 0.2468; neighbours 2 Mo at 2.02–2.13 Å, 4 Dy at 2.48–2.53 Å
C ×4 at 0.2267 0.2500 0.9861; neighbours 3 Mo at 2.10–2.26 Å, 3 Dy at 2.43–2.56 Å
Volume 51.0 Å³ per formula unit, formation energy −0.360 eV/atom

---

### K2NiO2
Space group I4/mmm (No. 139), 10 atoms in the conventional cell
Cell: a = 3.903 Å, c = 12.845 Å
K ×4 at 0.0000 0.0000 0.6579; neighbours 5 O at 2.70–2.78 Å
Ni ×2 at 0.0000 0.0000 0.0000; neighbours 2 O at 1.70 Å
O ×4 at 0.5000 0.5000 0.6322; neighbours 1 Ni at 1.70 Å, 5 K at 2.70–2.78 Å
Volume 97.9 Å³ per formula unit, formation energy −1.360 eV/atom
Same arrangement of atoms: Ba2ZnN2, Ba2FeN2, Sr2RuN2, Sr2CoN2

---

### K2BaCoN6O12
Space group Fmmm (No. 69), 88 atoms in the conventional cell
Cell: a = 10.407 Å, b = 10.448 Å, c = 10.845 Å
K ×8 at 0.7500 0.2500 0.2500; neighbours 12 O at 3.03–3.12 Å
Ba ×4 at 0.5000 0.0000 0.0000; neighbours 12 O at 2.82–2.85 Å
Co ×4 at 0.5000 0.5000 0.0000; neighbours 6 N at 1.93–2.15 Å
N ×8 at 0.3144 0.0000 0.5000; neighbours 2 O at 1.25 Å, 1 Co at 1.93 Å
N ×8 at 0.5000 0.0000 0.3014; neighbours 2 O at 1.25 Å, 1 Co at 2.15 Å
N ×8 at 0.0000 0.6855 0.5000; neighbours 2 O at 1.25 Å, 1 Co at 1.94 Å
O ×16 at 0.7528 0.0000 0.0985; neighbours 1 N at 1.25 Å, 1 Ba at 2.84 Å, 2 K at 3.09 Å
O ×16 at 0.8974 0.7473 0.5000; neighbours 1 N at 1.25 Å, 1 Ba at 2.85 Å, 2 K at 3.12 Å
O ×16 at 0.0000 0.1021 0.2590; neighbours 1 N at 1.25 Å, 1 Ba at 2.82 Å, 2 K at 3.03 Å
Volume 294.8 Å³ per formula unit, formation energy −0.908 eV/atom

---

### Li2GaVO4
Space group P-1 (No. 2), 24 atoms in the conventional cell
Cell: a = 5.054 Å, b = 5.873 Å, c = 7.680 Å, α = 79.17 °, β = 71.42 °, γ = 89.93 °
Li ×2 at 0.5007 0.4193 0.8333; neighbours 6 O at 2.09–2.16 Å
Li ×2 at 0.5019 0.2546 0.4967; neighbours 6 O at 2.10–2.21 Å
Li ×2 at 0.5002 0.9078 0.8321; neighbours 6 O at 2.10–2.19 Å
V ×1 at 0.0000 0.0000 0.5000; neighbours 6 O at 2.00–2.06 Å
V ×2 at 0.0004 0.1626 0.8342; neighbours 6 O at 2.00–2.04 Å
Ga ×1 at 0.0000 0.5000 0.5000; neighbours 6 O at 1.98–2.01 Å
Ga ×2 at 0.9993 0.6617 0.8332; neighbours 6 O at 1.97–2.01 Å
O ×2 at 0.7720 0.8732 0.9932; neighbours 2 V at 2.00 Å, 1 Ga at 2.01 Å, 3 Li at 2.11–2.19 Å
O ×2 at 0.7747 0.3780 0.9966; neighbours 2 Ga at 1.98 Å, 1 V at 2.04 Å, 3 Li at 2.12 Å
O ×2 at 0.7724 0.0518 0.3276; neighbours 2 V at 2.00–2.03 Å, 1 Ga at 2.00 Å, 3 Li at 2.10–2.21 Å
O ×2 at 0.7750 0.5451 0.3285; neighbours 2 Ga at 1.98 Å, 1 V at 2.02 Å, 3 Li at 2.13 Å
O ×2 at 0.7741 0.2093 0.6596; neighbours 2 V at 2.00 Å, 1 Ga at 2.01 Å, 3 Li at 2.12–2.18 Å
O ×2 at 0.7732 0.7009 0.6633; neighbours 2 Ga at 1.97 Å, 1 V at 2.06 Å, 3 Li at 2.09–2.12 Å
Volume 70.6 Å³ per formula unit, formation energy −2.412 eV/atom

---

### Mg6CrZn
Space group Amm2 (No. 38), 16 atoms in the conventional cell
Cell: a = 4.915 Å, b = 6.159 Å, c = 10.701 Å
Mg ×4 at 0.0000 0.2516 0.4172; neighbours 8 Mg at 3.04–3.10 Å, 2 Zn at 3.07–3.10 Å, 2 Cr at 3.08–3.10 Å
Mg ×4 at 0.5000 0.7483 0.0866; neighbours 8 Mg at 3.01–3.16 Å, 2 Cr at 3.02 Å, 2 Zn at 3.03 Å
Mg ×2 at 0.5000 0.0000 0.3295; neighbours 2 Zn at 3.02 Å, 10 Mg at 3.03–3.15 Å
Mg ×2 at 0.5000 0.5000 0.3290; neighbours 2 Cr at 3.00 Å, 10 Mg at 3.01–3.16 Å
Zn ×2 at 0.0000 0.0000 0.1661; neighbours 10 Mg at 3.02–3.10 Å, 2 Cr at 3.08 Å
Cr ×2 at 0.0000 0.5000 0.1678; neighbours 10 Mg at 3.00–3.10 Å, 2 Zn at 3.08 Å
Volume 162.0 Å³ per formula unit, formation energy 0.124 eV/atom

---

### Li6MnF8
Space group Fm-3m (No. 225), 60 atoms in the conventional cell
Cell: a = 8.214 Å
Li ×24 at 0.7500 0.7500 0.0000; neighbours 6 F at 2.05 Å
Mn ×4 at 0.0000 0.5000 0.0000; neighbours 6 F at 2.04 Å
F ×24 at 0.7479 0.0000 0.0000; neighbours 1 Mn at 2.04 Å, 4 Li at 2.05 Å
F ×8 at 0.7500 0.2500 0.2500; neighbours 6 Li at 2.05 Å
Volume 138.5 Å³ per formula unit, formation energy −3.078 eV/atom
Same arrangement of atoms: Na6FeCl8, Li6MgCl8, Li6VCl8, Li6FeCl8

---

### Mg6CeCo
Space group Amm2 (No. 38), 16 atoms in the conventional cell
Cell: a = 4.939 Å, b = 5.814 Å, c = 12.682 Å
Ce ×2 at 0.5000 0.5000 0.1924; neighbours 2 Co at 3.01 Å, 14 Mg at 3.21–3.99 Å, 2 Ce at 4.94 Å
Mg ×4 at 0.5000 0.2518 0.4405; neighbours 1 Co at 2.82 Å, 8 Mg at 2.89–3.48 Å, 2 Ce at 3.46–3.51 Å
Mg ×4 at 0.0000 0.7561 0.0772; neighbours 6 Mg at 2.84–3.16 Å, 2 Co at 2.93 Å, 2 Ce at 3.23 Å
Mg ×2 at 0.0000 0.0000 0.2860; neighbours 8 Mg at 3.00–3.48 Å, 2 Co at 3.15 Å, 4 Ce at 3.99 Å
Mg ×2 at 0.0000 0.5000 0.3544; neighbours 8 Mg at 3.03–3.16 Å, 2 Ce at 3.21 Å
Co ×2 at 0.5000 0.0000 0.1318; neighbours 8 Mg at 2.82–3.15 Å, 2 Ce at 3.01 Å
Volume 182.1 Å³ per formula unit, formation energy 0.110 eV/atom

---

### TaF5
Space group C2 (No. 5), 24 atoms in the conventional cell
Cell: a = 9.221 Å, b = 5.291 Å, c = 7.791 Å, β = 114.47 °
Ta ×4 at 0.9877 0.0035 0.7464; neighbours 6 F at 1.85–2.03 Å
F ×2 at 0.5000 0.3831 0.0000; neighbours 2 Ta at 2.03 Å
F ×2 at 0.5000 0.6005 0.5000; neighbours 2 Ta at 2.03 Å
F ×4 at 0.3157 0.6630 0.1598; neighbours 1 Ta at 1.85 Å
F ×4 at 0.3924 0.7743 0.8102; neighbours 1 Ta at 1.85 Å
F ×4 at 0.0706 0.6827 0.7532; neighbours 1 Ta at 1.85 Å
F ×4 at 0.7880 0.8947 0.5760; neighbours 1 Ta at 1.86 Å
Volume 86.5 Å³ per formula unit, formation energy −3.251 eV/atom